# Crystal structures (computed, from a machine-learned potential, ±5 kJ/mol per atom)

### ScHfIr2
Space group I4/mmm (No. 139), 8 atoms in the conventional cell
Cell: a = 4.407 Å, c = 6.916 Å
Hf ×2 at 0.0000 0.0000 0.5000; neighbours 8 Ir at 2.80 Å, 6 Sc at 3.12–3.46 Å
Sc ×2 at 0.5000 0.5000 0.5000; neighbours 8 Ir at 2.80 Å, 6 Hf at 3.12–3.46 Å
Ir ×4 at 0.5000 0.0000 0.7500; neighbours 4 Sc at 2.80 Å, 4 Hf at 2.80 Å, 6 Ir at 3.12–3.46 Å
Volume 67.2 Å³ per formula unit, formation energy -383 kJ/mol
Same arrangement of atoms: Rh2CdSb, MnPd2Zn

### Hf2TcIr
Space group Fm-3m (No. 225), 16 atoms in the conventional cell
Cell: a = 6.475 Å
Hf ×8 at 0.7500 0.2500 0.2500; neighbours 4 Ir at 2.80 Å, 4 Tc at 2.80 Å, 6 Hf at 3.24 Å
Tc ×4 at 0.5000 0.5000 0.0000; neighbours 8 Hf at 2.80 Å, 6 Ir at 3.24 Å
Ir ×4 at 0.0000 0.0000 0.5000; neighbours 8 Hf at 2.80 Å, 6 Tc at 3.24 Å
Volume 67.9 Å³ per formula unit, formation energy -341 kJ/mol
Same arrangement of atoms: Y2PdAg, Y2OsAg, LiLu2Re, Sc2AgCd